# Relaxed crystal structure (computed, machine-learned potential, ±0.03 eV per atom)

Cu3CeFe4O12
Space group Im-3 (No. 204), 40 atoms in the conventional cell
Cell: a = 7.325 Å
Ce ×2 at 0.0000 0.0000 0.0000
Fe ×8 at 0.7500 0.7500 0.2500
Cu ×6 at 0.5000 0.0000 0.5000
O ×24 at 0.8279 0.7014 0.0000
Volume 196.5 Å³ per formula unit, formation energy -32.55 eV per formula unit


# Relaxed crystal structures

Sr4Cu4CeY3Fe2O18
Space group Pmm2 (No. 25), 32 atoms in the conventional cell
Cell: a = 3.733 Å, b = 3.871 Å, c = 27.968 Å
Sr ×1 at 0.5000 0.5000 0.5797; neighbours 10 O at 2.68–2.99 Å
Sr ×1 at 0.0000 0.0000 0.0707; neighbours 10 O at 2.69–2.97 Å
Sr ×1 at 0.0000 0.0000 0.9262; neighbours 10 O at 2.69–2.83 Å
Sr ×1 at 0.5000 0.5000 0.4326; neighbours 10 O at 2.58–3.07 Å
Ce ×1 at 0.0000 0.0000 0.2039; neighbours 8 O at 2.26–2.43 Å
Y ×1 at 0.0000 0.0000 0.7905; neighbours 8 O at 2.20–2.60 Å
Y ×1 at 0.5000 0.5000 0.2941; neighbours 8 O at 2.26–2.44 Å
Y ×1 at 0.5000 0.5000 0.7077; neighbours 8 O at 2.24–2.56 Å
Fe ×1 at 0.5000 0.5000 0.8637; neighbours 5 O at 1.89–1.96 Å
Fe ×1 at 0.0000 0.0000 0.3645; neighbours 5 O at 1.86–1.97 Å
Cu ×1 at 0.5000 0.5000 0.9987; neighbours 4 O at 1.84–1.94 Å
Cu ×1 at 0.0000 0.0000 0.5003; neighbours 4 O at 1.81–1.94 Å
Cu ×1 at 0.0000 0.0000 0.6427; neighbours 5 O at 1.87–2.17 Å
Cu ×1 at 0.5000 0.5000 0.1400; neighbours 5 O at 1.89–2.11 Å
O ×1 at 0.0000 0.0000 0.5650; neighbours 2 Cu at 1.81–2.17 Å, 4 Sr at 2.72 Å
O ×1 at 0.5000 0.5000 0.0646; neighbours 2 Cu at 1.84–2.11 Å, 4 Sr at 2.69 Å
O ×1 at 0.5000 0.5000 0.9312; neighbours 1 Cu at 1.89 Å, 1 Fe at 1.89 Å, 4 Sr at 2.69 Å
O ×1 at 0.0000 0.0000 0.4310; neighbours 1 Fe at 1.86 Å, 1 Cu at 1.94 Å, 4 Sr at 2.69 Å
O ×1 at 0.5000 0.0000 0.6479; neighbours 2 Cu at 1.87 Å, 2 Y at 2.56 Å, 2 Sr at 2.72 Å
O ×1 at 0.0000 0.5000 0.1514; neighbours 2 Cu at 1.89 Å, 2 Ce at 2.43 Å, 2 Sr at 2.97 Å
O ×1 at 0.0000 0.5000 0.6483; neighbours 2 Cu at 1.94 Å, 2 Y at 2.50 Å, 2 Sr at 2.68 Å
O ×1 at 0.5000 0.0000 0.1501; neighbours 2 Cu at 1.96 Å, 2 Ce at 2.40 Å, 2 Sr at 2.90 Å
O ×1 at 0.0000 0.5000 0.8524; neighbours 2 Fe at 1.89 Å, 2 Y at 2.60 Å, 2 Sr at 2.83 Å
O ×1 at 0.5000 0.0000 0.3474; neighbours 2 Fe at 1.93 Å, 2 Y at 2.44 Å, 2 Sr at 3.07 Å
O ×1 at 0.5000 0.0000 0.8524; neighbours 2 Fe at 1.96 Å, 2 Y at 2.55 Å, 2 Sr at 2.78 Å
O ×1 at 0.0000 0.5000 0.3505; neighbours 2 Fe at 1.97 Å, 2 Y at 2.44 Å, 2 Sr at 2.96 Å
O ×1 at 0.5000 0.0000 0.7486; neighbours 4 Y at 2.20–2.25 Å
O ×1 at 0.0000 0.5000 0.2488; neighbours 2 Y at 2.26 Å, 2 Ce at 2.31 Å
O ×1 at 0.0000 0.5000 0.7519; neighbours 4 Y at 2.22–2.24 Å
O ×1 at 0.5000 0.0000 0.2493; neighbours 2 Ce at 2.26 Å, 2 Y at 2.31 Å
O ×1 at 0.5000 0.0000 0.9976; neighbours 2 Cu at 1.94 Å, 4 Sr at 2.73–2.77 Å
O ×1 at 0.0000 0.5000 0.4963; neighbours 2 Cu at 1.94 Å, 4 Sr at 2.58–2.99 Å
Volume 404.1 Å³ per formula unit, formation energy −81.50 eV per formula unit

---

Sr6Cu3Ce2Y4Fe3O24
Space group P4mm (No. 99), 42 atoms in the conventional cell
Cell: a = 3.803 Å, c = 37.604 Å
Sr ×1 at 0.0000 0.0000 0.2068; neighbours 9 O at 2.67–2.73 Å
Sr ×1 at 0.0000 0.0000 0.5351; neighbours 9 O at 2.50–2.89 Å
Sr ×1 at 0.0000 0.0000 0.8703; neighbours 9 O at 2.57–2.84 Å
Sr ×1 at 0.5000 0.5000 0.1334; neighbours 9 O at 2.30–2.94 Å
Sr ×1 at 0.5000 0.5000 0.4634; neighbours 9 O at 2.38–2.79 Å
Sr ×1 at 0.5000 0.5000 0.7983; neighbours 9 O at 2.33–2.89 Å
Ce ×1 at 0.0000 0.0000 0.6322; neighbours 8 O at 2.29–2.40 Å
Ce ×1 at 0.0000 0.0000 0.9664; neighbours 8 O at 2.28–2.42 Å
Y ×1 at 0.5000 0.5000 0.0335; neighbours 8 O at 2.29–2.43 Å
Y ×1 at 0.5000 0.5000 0.3634; neighbours 8 O at 2.22–2.56 Å
Y ×1 at 0.5000 0.5000 0.6991; neighbours 8 O at 2.27–2.46 Å
Y ×1 at 0.0000 0.0000 0.3020; neighbours 8 O at 2.24–2.54 Å
Fe ×1 at 0.0000 0.0000 0.0864; neighbours 5 O at 1.86–1.96 Å
Fe ×1 at 0.0000 0.0000 0.4186; neighbours 5 O at 1.88–1.94 Å
Fe ×1 at 0.0000 0.0000 0.7523; neighbours 5 O at 1.87–1.95 Å
Cu ×1 at 0.5000 0.5000 0.2508; neighbours 5 O at 1.92–2.12 Å
Cu ×1 at 0.5000 0.5000 0.5828; neighbours 5 O at 1.94–2.11 Å
Cu ×1 at 0.5000 0.5000 0.9172; neighbours 5 O at 1.93–2.14 Å
O ×2 at 0.5000 0.0000 0.0739; neighbours 2 Fe at 1.96 Å, 2 Y at 2.43 Å, 2 Sr at 2.94 Å
O ×2 at 0.5000 0.0000 0.4090; neighbours 2 Fe at 1.94 Å, 2 Y at 2.56 Å, 2 Sr at 2.79 Å
O ×2 at 0.5000 0.0000 0.7405; neighbours 2 Fe at 1.95 Å, 2 Y at 2.46 Å, 2 Sr at 2.89 Å
O ×2 at 0.5000 0.0000 0.2573; neighbours 2 Cu at 1.92 Å, 2 Y at 2.54 Å, 2 Sr at 2.69 Å
O ×2 at 0.5000 0.0000 0.5930; neighbours 2 Cu at 1.94 Å, 2 Ce at 2.40 Å, 2 Sr at 2.89 Å
O ×2 at 0.5000 0.0000 0.9265; neighbours 2 Cu at 1.93 Å, 2 Ce at 2.42 Å, 2 Sr at 2.84 Å
O ×2 at 0.5000 0.0000 0.9997; neighbours 2 Ce at 2.28 Å, 2 Y at 2.29 Å
O ×2 at 0.5000 0.0000 0.3332; neighbours 4 Y at 2.22–2.24 Å
O ×2 at 0.5000 0.0000 0.6660; neighbours 2 Y at 2.27 Å, 2 Ce at 2.29 Å
O ×1 at 0.0000 0.0000 0.1357; neighbours 1 Fe at 1.86 Å, 5 Sr at 2.67–2.69 Å
O ×1 at 0.0000 0.0000 0.4687; neighbours 1 Fe at 1.88 Å, 5 Sr at 2.50–2.70 Å
O ×1 at 0.0000 0.0000 0.8020; neighbours 1 Fe at 1.87 Å, 5 Sr at 2.57–2.69 Å
O ×1 at 0.5000 0.5000 0.1945; neighbours 1 Cu at 2.12 Å, 5 Sr at 2.30–2.73 Å
O ×1 at 0.5000 0.5000 0.5267; neighbours 1 Cu at 2.11 Å, 5 Sr at 2.38–2.71 Å
O ×1 at 0.5000 0.5000 0.8603; neighbours 1 Cu at 2.14 Å, 5 Sr at 2.33–2.72 Å
Volume 543.9 Å³ per formula unit, formation energy −118.49 eV per formula unit

---

Sr6Cu3Ce2Y4Fe3O24
Space group Cm (No. 8), 84 atoms in the conventional cell
Cell: a = 16.129 Å, b = 5.373 Å, c = 13.611 Å, β = 113.27 °
Sr ×2 at 0.3777 0.0000 0.6070; neighbours 9 O at 2.38–2.92 Å
Sr ×2 at 0.1939 0.5000 0.6073; neighbours 9 O at 2.38–2.91 Å
Sr ×2 at 0.5367 0.5000 0.6104; neighbours 9 O at 2.51–2.82 Å
Sr ×2 at 0.2898 0.5000 0.3909; neighbours 9 O at 2.51–2.87 Å
Sr ×2 at 0.1373 0.0000 0.3909; neighbours 9 O at 2.51–2.87 Å
Sr ×2 at 0.9642 0.5000 0.3923; neighbours 9 O at 2.38–2.82 Å
Ce ×2 at 0.0315 0.0000 0.0959; neighbours 8 O at 2.22–2.49 Å
Ce ×2 at 0.1990 0.5000 0.0963; neighbours 8 O at 2.22–2.50 Å
Y ×2 at 0.6341 0.5000 0.8982; neighbours 8 O at 2.29–2.45 Å
Y ×2 at 0.2994 0.5000 0.9014; neighbours 8 O at 2.28–2.47 Å
Y ×2 at 0.4661 0.0000 0.8989; neighbours 8 O at 2.28–2.44 Å
Y ×2 at 0.8663 0.5000 0.0984; neighbours 8 O at 2.27–2.48 Å
Fe ×2 at 0.2475 0.0000 0.7409; neighbours 5 O at 1.87–1.95 Å
Fe ×2 at 0.4132 0.5000 0.7408; neighbours 5 O at 1.87–1.95 Å
Fe ×2 at 0.9198 0.0000 0.2596; neighbours 5 O at 1.87–1.90 Å
Cu ×2 at 0.5855 0.0000 0.7563; neighbours 5 O at 1.94–2.17 Å
Cu ×2 at 0.0816 0.5000 0.2480; neighbours 5 O at 1.94–2.11 Å
Cu ×2 at 0.2503 0.0000 0.2481; neighbours 5 O at 1.94–2.11 Å
O ×2 at 0.3652 0.5000 0.5913; neighbours 1 Fe at 1.87 Å, 5 Sr at 2.51–2.86 Å
O ×2 at 0.1953 0.0000 0.5915; neighbours 1 Fe at 1.87 Å, 5 Sr at 2.51–2.86 Å
O ×2 at 0.5278 0.0000 0.5828; neighbours 1 Cu at 2.17 Å, 5 Sr at 2.38–2.71 Å
O ×2 at 0.3041 0.0000 0.4171; neighbours 1 Cu at 2.11 Å, 5 Sr at 2.38–2.73 Å
O ×2 at 0.1405 0.5000 0.4171; neighbours 1 Cu at 2.11 Å, 5 Sr at 2.38–2.73 Å
O ×2 at 0.9699 0.0000 0.4093; neighbours 1 Fe at 1.87 Å, 5 Sr at 2.51–2.81 Å
O ×4 at 0.9182 0.2483 0.0014; neighbours 1 Ce at 2.22 Å, 3 Y at 2.27–2.29 Å
O ×4 at 0.2497 0.2516 0.0024; neighbours 1 Ce at 2.22 Å, 3 Y at 2.27–2.29 Å
O ×4 at 0.5832 0.2501 0.9996; neighbours 2 Ce at 2.25 Å, 2 Y at 2.28 Å
O ×4 at 0.3423 0.7499 0.7770; neighbours 2 Fe at 1.95 Å, 2 Y at 2.43–2.47 Å, 2 Sr at 2.91 Å
O ×4 at 0.1771 0.2466 0.7772; neighbours 1 Fe at 1.93 Å, 1 Cu at 1.95 Å, 2 Y at 2.42–2.44 Å, 2 Sr at 2.79–2.82 Å
O ×4 at 0.5074 0.2535 0.7761; neighbours 1 Fe at 1.93 Å, 1 Cu at 1.94 Å, 2 Y at 2.44 Å, 2 Sr at 2.78–2.81 Å
O ×4 at 0.3275 0.7441 0.2257; neighbours 1 Fe at 1.90 Å, 1 Cu at 1.96 Å, 1 Y at 2.48 Å, 1 Ce at 2.50 Å, 2 Sr at 2.82–2.87 Å
O ×4 at 0.1567 0.2500 0.2202; neighbours 2 Cu at 1.94 Å, 2 Ce at 2.45 Å, 2 Sr at 2.81 Å
O ×4 at 0.9895 0.7560 0.2253; neighbours 1 Fe at 1.90 Å, 1 Cu at 1.96 Å, 1 Y at 2.47 Å, 1 Ce at 2.49 Å, 2 Sr at 2.82–2.87 Å
Volume 541.8 Å³ per formula unit, formation energy −119.12 eV per formula unit